## Crystal structures (calculated, machine-learned potential, ±3 kJ/mol per atom)

Ag2O
Space group Cm (No. 8), 18 atoms in the conventional cell
Cell: a = 9.648 Å, b = 4.289 Å, c = 7.359 Å, β = 103.48 °
Ag ×2 at 0.6267 0.0000 0.8951; neighbours 4 O at 2.15–2.66 Å
Ag ×2 at 0.4225 0.5000 0.7477; neighbours 2 O at 2.09–2.12 Å
Ag ×2 at 0.3018 0.5000 0.3468; neighbours 2 O at 2.05–2.07 Å
Ag ×2 at 0.6256 0.5000 0.1903; neighbours 2 O at 2.25–2.32 Å
Ag ×2 at 0.6989 0.5000 0.5750; neighbours 3 O at 2.15–2.44 Å
Ag ×2 at 0.3994 0.0000 0.1012; neighbours 3 O at 2.15–2.66 Å
O ×2 at 0.6392 0.5000 0.8797; neighbours 6 Ag at 2.09–2.66 Å
O ×2 at 0.3856 0.5000 0.1151; neighbours 5 Ag at 2.05–2.64 Å
O ×2 at 0.7130 0.0000 0.5765; neighbours 5 Ag at 2.07–2.66 Å
Volume 49.4 Å³ per formula unit, formation energy -11 kJ/mol

Ag3O4
Space group P2_1/c (No. 14), 14 atoms in the conventional cell
Cell: a = 3.563 Å, b = 9.175 Å, c = 5.660 Å, β = 105.88 °
Ag ×4 at 0.2857 0.1412 0.5486; neighbours 4 O at 2.03–2.06 Å
Ag ×2 at 0.0000 0.5000 0.5000; neighbours 6 O at 2.02–2.75 Å
O ×4 at 0.0443 0.3102 0.3284; neighbours 3 Ag at 2.02–2.05 Å
O ×4 at 0.4809 0.0476 0.2741; neighbours 4 Ag at 2.02–2.75 Å
Volume 89.0 Å³ per formula unit, formation energy 22 kJ/mol

Ag2O3
Space group C2/m (No. 12), 20 atoms in the conventional cell
Cell: a = 12.048 Å, b = 6.111 Å, c = 3.448 Å, β = 98.43 °
Ag ×4 at 0.7500 0.7500 0.5000; neighbours 6 O at 1.97–2.70 Å
Ag ×2 at 0.5000 0.0000 0.5000; neighbours 4 O at 2.01 Å
Ag ×2 at 0.5000 0.5000 0.5000; neighbours 4 O at 2.02 Å
O ×8 at 0.4147 0.2487 0.6973; neighbours 3 Ag at 2.00–2.02 Å
O ×4 at 0.7324 0.5000 0.8471; neighbours 4 Ag at 1.97–2.70 Å
Volume 62.8 Å³ per formula unit, formation energy 60 kJ/mol

Ag13OsO6
Space group Fm-3c (No. 226), 160 atoms in the conventional cell
Cell: a = 13.100 Å
Ag ×8 at 0.5000 0.0000 0.0000; neighbours 12 Ag at 2.77 Å
Ag ×96 at 0.1141 0.5000 0.1784; neighbours 2 O at 2.44 Å, 1 Ag at 2.77 Å
Os ×8 at 0.2500 0.7500 0.2500; neighbours 6 O at 1.90 Å
O ×48 at 0.2500 0.6051 0.2500; neighbours 1 Os at 1.90 Å, 4 Ag at 2.44 Å
Volume 281.0 Å³ per formula unit, formation energy -526 kJ/mol

Ag3PO4
Space group R3c (No. 161), 48 atoms in the conventional cell
Cell: a = 8.469 Å, c = 10.346 Å
Ag ×18 at 0.4216 0.3425 0.5748; neighbours 4 O at 2.32–2.40 Å
P ×6 at 0.0000 0.0000 0.4964; neighbours 4 O at 1.54 Å
O ×6 at 0.0000 0.0000 0.1464; neighbours 1 P at 1.55 Å, 3 Ag at 2.33 Å
O ×18 at 0.2378 0.4678 0.6139; neighbours 1 P at 1.54 Å, 3 Ag at 2.32–2.40 Å
Volume 107.1 Å³ per formula unit, formation energy -1002 kJ/mol

Ag3P3O10
Space group C2/m (No. 12), 64 atoms in the conventional cell
Cell: a = 10.598 Å, b = 10.470 Å, c = 9.461 Å, β = 123.57 °
Ag ×8 at 0.6641 0.3409 0.0805; neighbours 5 O at 2.02–2.46 Å
Ag ×4 at 0.1303 0.0000 0.7193; neighbours 5 O at 2.10–2.54 Å
P ×8 at 0.0469 0.3620 0.2387; neighbours 4 O at 1.48–1.60 Å
P ×4 at 0.2357 0.5000 0.5434; neighbours 4 O at 1.48–1.61 Å
O ×4 at 0.9760 0.5000 0.1675; neighbours 2 P at 1.60 Å
O ×8 at 0.1273 0.3816 0.4384; neighbours 2 P at 1.60 Å
O ×8 at 0.1646 0.3360 0.2017; neighbours 1 P at 1.49 Å, 2 Ag at 2.18–2.54 Å
O ×8 at 0.9206 0.2695 0.1765; neighbours 1 P at 1.48 Å, 2 Ag at 2.37–2.46 Å
O ×4 at 0.2571 0.5000 0.7123; neighbours 1 P at 1.48 Å, 2 Ag at 2.35 Å
O ×4 at 0.3687 0.5000 0.5294; neighbours 1 P at 1.49 Å, 2 Ag at 2.33–2.36 Å
O ×4 at 0.3657 0.5000 0.0565; neighbours 3 Ag at 2.02–2.10 Å
Volume 218.7 Å³ per formula unit, formation energy -2447 kJ/mol

Ag2PO2
Space group P1 (No. 1), 20 atoms in the conventional cell
Cell: a = 7.200 Å, b = 7.551 Å, c = 7.886 Å, α = 104.68 °, β = 103.64 °, γ = 116.00 °
Ag ×1 at 0.7694 0.3945 0.5077; neighbours 1 O at 2.27 Å
Ag ×1 at 0.7699 0.0420 0.2682; neighbours 1 O at 2.23 Å, 1 Ag at 2.72 Å
Ag ×1 at 0.5414 0.0392 0.5783; neighbours 3 O at 2.37–2.46 Å, 1 Ag at 2.72 Å
Ag ×1 at 0.5273 0.1954 0.1059; neighbours 2 O at 2.33–2.38 Å
Ag ×1 at 0.0277 0.2717 0.7241
Ag ×1 at 0.9970 0.4398 0.2678; neighbours 2 O at 2.39–2.51 Å, 1 Ag at 2.72 Å
Ag ×1 at 0.7850 0.4437 0.8762; neighbours 1 O at 2.28 Å
Ag ×1 at 0.7785 0.0822 0.9255; neighbours 1 O at 2.42 Å, 1 Ag at 2.72 Å
P ×1 at 0.3474 0.5376 0.2078; neighbours 2 O at 1.49 Å
P ×1 at 0.0469 0.9405 0.2699; neighbours 2 O at 1.49 Å
P ×1 at 0.3454 0.5901 0.7149; neighbours 2 O at 1.50 Å
P ×1 at 0.0249 0.9383 0.7286; neighbours 2 O at 1.49 Å
O ×1 at 0.3977 0.4201 0.0602; neighbours 1 P at 1.49 Å, 1 Ag at 2.33 Å
O ×1 at 0.9940 0.7164 0.1745; neighbours 1 P at 1.49 Å, 2 Ag at 2.28–2.39 Å
O ×1 at 0.5891 0.6976 0.8404; neighbours 1 P at 1.50 Å, 1 Ag at 2.42 Å
O ×1 at 0.4828 0.7788 0.2895; neighbours 1 P at 1.49 Å, 2 Ag at 2.23–2.40 Å
O ×1 at 0.1443 0.9236 0.9025; neighbours 1 P at 1.50 Å, 1 Ag at 2.38 Å
O ×1 at 0.2846 0.1098 0.4055; neighbours 1 P at 1.49 Å, 1 Ag at 2.37 Å
O ×1 at 0.2908 0.7038 0.5984; neighbours 1 P at 1.50 Å, 2 Ag at 2.46–2.51 Å
O ×1 at 0.8559 0.7348 0.5541; neighbours 1 P at 1.49 Å, 1 Ag at 2.27 Å
Volume 85.4 Å³ per formula unit, formation energy -422 kJ/mol

AgPO4
Space group Cc (No. 9), 96 atoms in the conventional cell
Cell: a = 17.156 Å, b = 5.161 Å, c = 16.498 Å, β = 121.26 °
Ag ×4 at 0.6000 0.1842 0.9829; neighbours 5 O at 1.95–2.47 Å
Ag ×4 at 0.3946 0.2679 0.5132; neighbours 5 O at 1.95–2.58 Å
Ag ×4 at 0.2461 0.2026 0.0000; neighbours 5 O at 1.98–2.72 Å
Ag ×4 at 0.4981 0.0056 0.2275; neighbours 5 O at 2.13–2.51 Å
P ×4 at 0.6947 0.1791 0.8606; neighbours 4 O at 1.47–1.61 Å
P ×4 at 0.5372 0.6682 0.6256; neighbours 4 O at 1.54 Å
P ×4 at 0.3017 0.7240 0.1374; neighbours 4 O at 1.50–1.60 Å
P ×4 at 0.4707 0.3899 0.3823; neighbours 4 O at 1.50–1.57 Å
O ×4 at 0.2571 0.9936 0.1084; neighbours 1 P at 1.54 Å, 1 Ag at 2.01 Å
O ×4 at 0.8985 0.2478 0.8972; neighbours 1 P at 1.55 Å, 1 Ag at 1.95 Å
O ×4 at 0.4456 0.8125 0.5874; neighbours 1 P at 1.55 Å, 2 Ag at 2.21–2.58 Å
O ×4 at 0.2299 0.5342 0.0567; neighbours 1 P at 1.60 Å, 2 Ag at 2.04–2.06 Å
O ×4 at 0.5813 0.6790 0.7340; neighbours 1 P at 1.54 Å, 1 Ag at 2.13 Å
O ×4 at 0.5636 0.7297 0.9283; neighbours 1 P at 1.50 Å, 2 Ag at 2.47–2.72 Å
O ×4 at 0.5209 0.6105 0.0850; neighbours 1 P at 1.55 Å, 1 Ag at 1.96 Å
O ×4 at 0.6036 0.8073 0.6036; neighbours 1 P at 1.54 Å, 1 Ag at 1.96 Å
O ×4 at 0.3901 0.7105 0.1330; neighbours 1 P at 1.56 Å, 2 Ag at 2.02–2.28 Å
O ×4 at 0.1784 0.2757 0.2653; neighbours 1 P at 1.47 Å
O ×4 at 0.7422 0.9105 0.8974; neighbours 1 P at 1.56 Å, 1 Ag at 1.98 Å
O ×4 at 0.6046 0.1963 0.8623; neighbours 1 P at 1.56 Å, 2 Ag at 2.03–2.27 Å
O ×4 at 0.8224 0.8431 0.7350; neighbours 1 P at 1.50 Å
O ×4 at 0.4758 0.6794 0.4131; neighbours 1 P at 1.57 Å, 1 Ag at 1.95 Å
O ×4 at 0.2649 0.1229 0.4407; neighbours 1 P at 1.61 Å, 2 Ag at 2.04 Å
O ×4 at 0.4290 0.6375 0.7731; neighbours 1 P at 1.56 Å, 1 Ag at 2.51 Å
Volume 78.0 Å³ per formula unit, formation energy -710 kJ/mol